Relaxed crystal structures (computed, ±0.05 eV/atom)

### Nd2FeSi3
Space group P-6m2 (No. 187), 6 atoms in the conventional cell
Cell: a = 4.075 Å, c = 8.268 Å
Nd ×2; neighbours 3 Fe at 3.12 Å, 9 Si at 3.12–3.15 Å, 8 Nd at 4.07–4.18 Å
Fe ×1; neighbours 3 Si at 2.35 Å, 6 Nd at 3.12 Å
Si ×1; neighbours 3 Si at 2.35 Å, 6 Nd at 3.15 Å
Si ×1; neighbours 3 Fe at 2.35 Å, 6 Nd at 3.12 Å
Si ×1; neighbours 3 Si at 2.35 Å, 6 Nd at 3.15 Å
Volume 118.9 Å³ per formula unit, formation energy -0.546 eV/atom
Same arrangement of atoms: Pr2NiGe3, Er2NiSi3, Pr2NiSi3, Ce2NiSi3

### Gd4PdGa12
Space group Im-3m (No. 229), 34 atoms in the conventional cell
Cell: a = 8.577 Å
Gd ×8; neighbours 12 Ga at 3.03–3.06 Å, 2 Pd at 3.71 Å, 6 Gd at 4.29 Å
Ga ×12; neighbours 8 Ga at 2.77–3.03 Å, 4 Gd at 3.03 Å
Ga ×12; neighbours 1 Pd at 2.53 Å, 4 Ga at 2.77 Å, 4 Gd at 3.06 Å
Pd ×2; neighbours 6 Ga at 2.53 Å, 8 Gd at 3.71 Å
Volume 315.5 Å³ per formula unit, formation energy -0.703 eV/atom
Same arrangement of atoms: Ho4PdGa12, Y4PdGa12, U4RhGa12, U4NiGa12

### V7O3
Space group C2/m (No. 12), 20 atoms in the conventional cell
Cell: a = 9.528 Å, b = 2.905 Å, c = 7.746 Å, β = 91.71 °
V ×2; neighbours 14 V at 2.53–3.16 Å
V ×4; neighbours 5 O at 2.07–2.17 Å, 9 V at 2.65–3.16 Å
V ×4; neighbours 1 O at 2.03 Å, 13 V at 2.50–3.03 Å
V ×4; neighbours 3 O at 2.10–2.11 Å, 11 V at 2.60–2.99 Å
O ×2; neighbours 6 V at 2.10 Å
O ×4; neighbours 6 V at 2.03–2.17 Å
Volume 107.1 Å³ per formula unit, formation energy -1.346 eV/atom

### NaDyO2
Space group I4_1/amd (No. 141), 16 atoms in the conventional cell
Cell: a = 4.593 Å, c = 10.246 Å
Na ×4; neighbours 6 O at 2.31–2.85 Å
Dy ×4; neighbours 6 O at 2.28–2.31 Å
O ×8; neighbours 3 Dy at 2.28–2.31 Å, 3 Na at 2.31–2.85 Å
Volume 54.0 Å³ per formula unit, formation energy -3.091 eV/atom
Same arrangement of atoms: NaGdO2, NaYbO2, NaTbO2, LiVO2

### SrCaSmFeO6
Space group F-43m (No. 216), 40 atoms in the conventional cell
Cell: a = 7.910 Å
Sr ×4; neighbours 12 O at 2.80 Å
Ca ×4; neighbours 6 O at 2.14 Å
Sm ×4; neighbours 12 O at 2.80 Å
Fe ×4; neighbours 6 O at 1.82 Å
O ×24; neighbours 1 Fe at 1.82 Å, 1 Ca at 2.14 Å, 2 Sm at 2.80 Å, 2 Sr at 2.80 Å
Volume 123.7 Å³ per formula unit, formation energy -2.540 eV/atom
Same arrangement of atoms: NaLaInSbO6, NaNdHfTiO6, NaEuHfTiO6, BaInZrNbO6

### GaSb
Space group P1 (No. 1), 100 atoms in the conventional cell
Cell: a = 13.056 Å, b = 13.552 Å, c = 15.005 Å, α = 89.35 °, β = 89.36 °, γ = 80.20 °
Ga: neighbours 2 to 4 Sb at 2.62–3.26 Å, 0 to 4 Ga at 2.44–3.04 Å
Sb: neighbours 1 to 6 Ga at 2.62–3.26 Å, 0 to 5 Sb at 2.81–3.31 Å
Volume 52.3 Å³ per formula unit, formation energy 0.067 eV/atom